Relaxed crystal structures (computed, from a machine-learned potential, ±5 kJ/mol per atom)

### MgLa3
Space group I4/mmm (No. 139), 8 atoms in the conventional cell
Cell: a = 5.056 Å, c = 10.434 Å
La ×2; neighbours 4 Mg at 3.57 Å, 12 La at 3.63–5.06 Å
La ×4; neighbours 12 La at 3.57–5.06 Å, 4 Mg at 3.63 Å
Mg ×2; neighbours 12 La at 3.57–3.63 Å
Volume 133.3 Å³ per formula unit, formation energy -8 kJ/mol
Same arrangement of atoms: V3Cu

---

### Cr3P4O14
Space group Pc (No. 7), 42 atoms in the conventional cell
Cell: a = 7.210 Å, b = 7.806 Å, c = 9.258 Å, β = 110.94 °
Cr ×2; neighbours 6 O at 1.93–2.05 Å
Cr ×2; neighbours 6 O at 1.91–2.13 Å
Cr ×2; neighbours 6 O at 1.99–2.43 Å
P ×2; neighbours 4 O at 1.49–1.58 Å
P ×2; neighbours 4 O at 1.49–1.56 Å
P ×2; neighbours 4 O at 1.49–1.61 Å
P ×2; neighbours 4 O at 1.49–1.61 Å
O ×2; neighbours 1 P at 1.55 Å, 2 Cr at 2.00 Å
O ×2; neighbours 1 P at 1.54 Å, 2 Cr at 2.00–2.10 Å
O ×2; neighbours 1 P at 1.54 Å, 2 Cr at 2.04–2.14 Å
O ×2; neighbours 1 P at 1.52 Å, 2 Cr at 1.96–2.34 Å
O ×2; neighbours 1 P at 1.49 Å, 1 Cr at 1.97 Å
O ×2; neighbours 1 P at 1.49 Å, 1 Cr at 1.93 Å
O ×2; neighbours 2 P at 1.58–1.61 Å
O ×2; neighbours 2 P at 1.56–1.61 Å
O ×2; neighbours 1 P at 1.51 Å, 1 Cr at 1.91 Å
O ×2; neighbours 1 P at 1.49 Å, 1 Cr at 1.99 Å
O ×2; neighbours 1 P at 1.56 Å, 2 Cr at 2.05–2.13 Å
O ×2; neighbours 1 P at 1.53 Å, 2 Cr at 1.96–2.43 Å
O ×2; neighbours 1 P at 1.51 Å, 1 Cr at 1.94 Å
O ×2; neighbours 1 P at 1.49 Å, 1 Cr at 2.04 Å
Volume 243.3 Å³ per formula unit, formation energy -4904 kJ/mol

---

### Lu2WO6
Space group C2/c (No. 15), 72 atoms in the conventional cell
Cell: a = 16.007 Å, b = 10.818 Å, c = 5.250 Å, β = 107.84 °
Lu ×8; neighbours 8 O at 2.13–2.56 Å
Lu ×4; neighbours 8 O at 2.22–2.42 Å
Lu ×4; neighbours 8 O at 2.15–2.77 Å
W ×8; neighbours 6 O at 1.79–2.77 Å
O ×8; neighbours 4 Lu at 2.13–2.31 Å
O ×8; neighbours 2 W at 1.85–2.77 Å, 2 Lu at 2.36–2.38 Å
O ×8; neighbours 1 W at 1.81 Å, 2 Lu at 2.36–2.45 Å
O ×8; neighbours 1 W at 1.82 Å, 3 Lu at 2.29–2.77 Å
O ×8; neighbours 1 W at 1.79 Å, 2 Lu at 2.33–2.42 Å
O ×8; neighbours 1 W at 2.12 Å, 3 Lu at 2.22–2.25 Å
Volume 108.2 Å³ per formula unit, formation energy -2852 kJ/mol

---

### LiMn3B3O9
Space group P1 (No. 1), 32 atoms in the conventional cell
Cell: a = 6.035 Å, b = 7.573 Å, c = 8.733 Å, α = 111.08 °, β = 106.05 °, γ = 97.64 °
Li ×1 at 0.3406 0.0109 0.3883; neighbours 4 O at 1.88–2.05 Å
Li ×1 at 0.6543 0.3322 0.0542; neighbours 4 O at 1.87–1.97 Å
Mn ×1 at 0.3411 0.5993 0.6007; neighbours 5 O at 1.87–2.06 Å
Mn ×1 at 0.2887 0.0229 0.7214; neighbours 5 O at 1.89–2.05 Å
Mn ×1 at 0.0327 0.2748 0.9374; neighbours 5 O at 2.02–2.20 Å
Mn ×1 at 0.9709 0.6971 0.0360; neighbours 5 O at 1.85–2.15 Å
Mn ×1 at 0.7311 0.9746 0.2689; neighbours 5 O at 2.00–2.25 Å
Mn ×1 at 0.6543 0.4123 0.4123; neighbours 5 O at 1.91–2.06 Å
B ×1 at 0.6971 0.9483 0.9328; neighbours 3 O at 1.34–1.39 Å
B ×1 at 0.5988 0.3587 0.7249; neighbours 3 O at 1.35–1.41 Å
B ×1 at 0.9627 0.6972 0.3774; neighbours 3 O at 1.37–1.40 Å
B ×1 at 0.0496 0.2994 0.6189; neighbours 3 O at 1.35–1.40 Å
B ×1 at 0.3788 0.6457 0.2733; neighbours 3 O at 1.32–1.43 Å
B ×1 at 0.3065 0.0527 0.0732; neighbours 3 O at 1.35–1.41 Å
O ×1 at 0.5212 0.8860 0.7690; neighbours 1 B at 1.39 Å, 2 Mn at 1.89–2.06 Å
O ×1 at 0.3954 0.5307 0.3726; neighbours 1 B at 1.43 Å, 2 Mn at 1.91–2.00 Å
O ×1 at 0.8258 0.1352 0.0265; neighbours 1 B at 1.34 Å, 1 Li at 1.91 Å, 1 Mn at 2.02 Å
O ×1 at 0.3345 0.1593 0.9741; neighbours 1 B at 1.41 Å, 1 Li at 1.96 Å, 2 Mn at 1.99–2.12 Å
O ×1 at 0.7526 0.4282 0.8947; neighbours 1 B at 1.37 Å, 1 Li at 1.97 Å, 2 Mn at 2.00–2.20 Å
O ×1 at 0.1051 0.7402 0.5492; neighbours 1 B at 1.40 Å, 2 Mn at 1.94–2.05 Å
O ×1 at 0.4615 0.1731 0.6330; neighbours 1 B at 1.35 Å, 1 Li at 1.90 Å, 1 Mn at 1.93 Å
O ×1 at 0.7913 0.5235 0.2849; neighbours 1 B at 1.37 Å, 1 Li at 1.87 Å, 1 Mn at 1.91 Å
O ×1 at 0.0083 0.8281 0.3078; neighbours 1 B at 1.37 Å, 1 Li at 2.05 Å, 2 Mn at 2.14 Å
O ×1 at 0.0398 0.1504 0.6775; neighbours 1 B at 1.40 Å, 2 Mn at 1.92–2.14 Å
O ×1 at 0.2114 0.4750 0.7184; neighbours 1 B at 1.35 Å, 1 Mn at 1.87 Å
O ×1 at 0.5189 0.8253 0.3455; neighbours 1 B at 1.32 Å, 1 Li at 1.88 Å, 1 Mn at 2.00 Å
O ×1 at 0.8824 0.2662 0.4603; neighbours 1 B at 1.38 Å, 2 Mn at 1.93–2.11 Å
O ×1 at 0.1992 0.5625 0.1101; neighbours 1 B at 1.39 Å, 2 Mn at 1.93–2.06 Å
O ×1 at 0.7146 0.8131 0.0054; neighbours 1 B at 1.39 Å, 2 Mn at 1.88–2.15 Å
O ×1 at 0.1578 0.8713 0.9889; neighbours 1 B at 1.35 Å, 1 Mn at 1.85 Å
O ×1 at 0.6038 0.4821 0.6368; neighbours 1 B at 1.41 Å, 2 Mn at 1.92–1.96 Å
O ×1 at 0.4430 0.1340 0.2473; neighbours 1 B at 1.37 Å, 1 Li at 1.97 Å, 2 Mn at 2.06–2.25 Å
Volume 172.8 Å³ per formula unit, formation energy −3601 kJ/mol

### LuNiGe
Space group Cmcm (No. 63), 48 atoms in the conventional cell
Cell: a = 4.096 Å, b = 21.839 Å, c = 9.096 Å
Lu ×4 at 0.0000 0.8850 0.2500; neighbours 6 Ge at 2.84–3.06 Å, 5 Ni at 2.96–3.39 Å, 7 Lu at 3.47–4.10 Å
Lu ×8 at 0.5000 0.9165 0.5588; neighbours 6 Ni at 2.79–3.14 Å, 5 Ge at 2.92–3.08 Å, 7 Lu at 3.48–4.10 Å
Lu ×4 at 0.5000 0.7741 0.7500; neighbours 8 Ge at 2.84–3.27 Å, 6 Ni at 3.03 Å, 5 Lu at 3.47–4.10 Å
Ni ×4 at 0.0000 0.9722 0.7500; neighbours 3 Ge at 2.35 Å, 2 Ni at 2.35 Å, 5 Lu at 2.95–3.12 Å
Ni ×8 at 0.5000 0.6915 0.4815; neighbours 4 Ge at 2.34–2.51 Å, 6 Lu at 2.96–3.14 Å
Ni ×4 at 0.0000 0.0000 0.5000; neighbours 2 Ni at 2.35 Å, 6 Lu at 2.79–3.39 Å
Ge ×4 at 0.0000 0.5251 0.7500; neighbours 2 Ni at 2.35 Å, 6 Lu at 2.84–3.08 Å
Ge ×4 at 0.5000 0.6360 0.2500; neighbours 3 Ni at 2.36–2.43 Å, 6 Lu at 2.84–2.92 Å
Ge ×8 at 0.5000 0.8009 0.3965; neighbours 3 Ni at 2.34–2.51 Å, 1 Ge at 2.66 Å, 6 Lu at 2.92–3.27 Å
Volume 50.8 Å³ per formula unit, formation energy −225 kJ/mol

### BaZnLaTaO6
Space group F-43m (No. 216), 40 atoms in the conventional cell
Cell: a = 8.043 Å
Ba ×4 at 0.5000 0.5000 0.5000; neighbours 12 O at 2.84 Å
La ×4 at 0.0000 0.0000 0.0000; neighbours 12 O at 2.84 Å
Ta ×4 at 0.7500 0.7500 0.2500; neighbours 6 O at 1.97 Å
Zn ×4 at 0.7500 0.7500 0.7500; neighbours 6 O at 2.06 Å
O ×24 at 0.5057 0.7500 0.2500; neighbours 1 Ta at 1.97 Å, 1 Zn at 2.06 Å, 2 La at 2.84 Å, 2 Ba at 2.84 Å
Volume 130.1 Å³ per formula unit, formation energy −2986 kJ/mol

### LaPO4
Space group P2_1/c (No. 14), 24 atoms in the conventional cell
Cell: a = 6.477 Å, b = 7.061 Å, c = 8.249 Å, β = 126.50 °
La ×4 at 0.8195 0.3403 0.7185; neighbours 10 O at 2.47–3.17 Å
P ×4 at 0.3081 0.3362 0.6956; neighbours 4 O at 1.53–1.55 Å
O ×4 at 0.3286 0.3921 0.5257; neighbours 1 P at 1.54 Å, 3 La at 2.50–3.17 Å
O ×4 at 0.1161 0.1693 0.6193; neighbours 1 P at 1.55 Å, 3 La at 2.59–2.77 Å
O ×4 at 0.5824 0.2155 0.3715; neighbours 1 P at 1.53 Å, 2 La at 2.47–2.53 Å
O ×4 at 0.1964 0.0075 0.2514; neighbours 1 P at 1.53 Å, 2 La at 2.48–2.53 Å
Volume 75.8 Å³ per formula unit, formation energy −1977 kJ/mol

### TlCuHfS3
Space group Cmcm (No. 63), 24 atoms in the conventional cell
Cell: a = 3.683 Å, b = 13.963 Å, c = 9.704 Å
Hf ×4 at 0.0000 0.5000 0.0000; neighbours 6 S at 2.56 Å
Tl ×4 at 0.5000 0.2578 0.7500; neighbours 8 S at 3.13–3.31 Å
Cu ×4 at 0.5000 0.4582 0.2500; neighbours 4 S at 2.29–2.33 Å
S ×8 at 0.5000 0.3764 0.0458; neighbours 1 Cu at 2.29 Å, 2 Hf at 2.56 Å, 3 Tl at 3.29–3.31 Å
S ×4 at 0.5000 0.0608 0.2500; neighbours 2 Cu at 2.33 Å, 2 Hf at 2.57 Å, 2 Tl at 3.13 Å
Volume 124.8 Å³ per formula unit, formation energy −664 kJ/mol

### GdDyIn2
Space group Fm-3m (No. 225), 16 atoms in the conventional cell
Cell: a = 7.470 Å
Gd ×4 at 0.5000 0.0000 0.0000; neighbours 8 In at 3.23 Å, 6 Dy at 3.74 Å
Dy ×4 at 0.0000 0.0000 0.0000; neighbours 8 In at 3.23 Å, 6 Gd at 3.74 Å
In ×8 at 0.7500 0.2500 0.2500; neighbours 4 Dy at 3.23 Å, 4 Gd at 3.23 Å
Volume 104.2 Å³ per formula unit, formation energy −226 kJ/mol

### Li3InB2O6
Space group P2_1/c (No. 14), 48 atoms in the conventional cell
Cell: a = 5.159 Å, b = 8.906 Å, c = 11.199 Å, β = 116.69 °
Li ×4 at 0.0166 0.5233 0.1757; neighbours 4 O at 1.84–2.07 Å
Li ×4 at 0.9502 0.8413 0.1199; neighbours 5 O at 2.00–2.32 Å
Li ×4 at 0.5838 0.4882 0.4080; neighbours 4 O at 1.89–2.14 Å
In ×4 at 0.4682 0.1679 0.6225; neighbours 5 O at 2.03–2.17 Å
B ×4 at 0.0450 0.6730 0.3803; neighbours 3 O at 1.36–1.39 Å
B ×4 at 0.5376 0.3293 0.8695; neighbours 3 O at 1.37–1.39 Å
O ×4 at 0.3726 0.8037 0.1636; neighbours 1 B at 1.38 Å, 2 Li at 1.89–2.04 Å, 1 In at 2.17 Å
O ×4 at 0.7950 0.0509 0.1188; neighbours 1 B at 1.36 Å, 4 Li at 1.92–2.14 Å
O ×4 at 0.6716 0.0412 0.3621; neighbours 1 B at 1.37 Å, 1 Li at 1.84 Å, 1 In at 2.03 Å
O ×4 at 0.6836 0.6670 0.0921; neighbours 1 B at 1.39 Å, 2 Li at 2.00 Å, 1 In at 2.17 Å
O ×4 at 0.1053 0.8154 0.3477; neighbours 1 B at 1.39 Å, 2 Li at 1.94–2.32 Å, 1 In at 2.08 Å
O ×4 at 0.1839 0.1566 0.0882; neighbours 1 B at 1.38 Å, 2 Li at 1.91–2.11 Å, 1 In at 2.06 Å
Volume 114.9 Å³ per formula unit, formation energy −2862 kJ/mol

### PrPdIn
Space group P-62m (No. 189), 9 atoms in the conventional cell
Cell: a = 7.666 Å, c = 3.980 Å
Pr ×3 at 0.4133 0.4133 0.5000; neighbours 5 Pd at 3.05–3.17 Å, 6 In at 3.26–3.41 Å, 6 Pr at 3.98–4.00 Å
In ×3 at 0.7496 0.7496 0.0000; neighbours 4 Pd at 2.76–2.93 Å, 6 Pr at 3.26–3.41 Å, 2 In at 3.32 Å
Pd ×2 at 0.6667 0.3333 0.0000; neighbours 3 In at 2.93 Å, 6 Pr at 3.05 Å
Pd ×1 at 0.0000 0.0000 0.5000; neighbours 6 In at 2.76 Å, 3 Pr at 3.17 Å
Volume 67.5 Å³ per formula unit, formation energy −266 kJ/mol